## Crystal structure (computed, ±3 kJ/mol per atom)

### Mg2InW3S8
Space group Cm (No. 8), 28 atoms in the conventional cell
Cell: a = 12.128 Å, b = 6.923 Å, c = 7.589 Å, β = 122.36 °
Mg ×2 at 0.6147 0.5000 0.3499; neighbours 4 S at 2.31–2.44 Å
Mg ×2 at 0.3583 0.5000 0.5790; neighbours 4 S at 2.45–2.53 Å
In ×2 at 0.5163 0.0000 0.5485; neighbours 6 S at 2.54–2.65 Å
W ×4 at 0.7629 0.2990 0.9960; neighbours 6 S at 2.36–2.67 Å, 2 W at 2.78–2.89 Å
W ×2 at 0.9707 0.5000 0.9921; neighbours 6 S at 2.37–2.65 Å, 2 W at 2.89 Å
S ×2 at 0.7449 0.5000 0.7300; neighbours 3 W at 2.36 Å, 1 Mg at 2.44 Å
S ×4 at 0.5168 0.7501 0.7946; neighbours 1 Mg at 2.45 Å, 2 W at 2.54 Å, 1 In at 2.54 Å
S ×2 at 0.7639 0.0000 0.7954; neighbours 1 Mg at 2.45 Å, 1 In at 2.55 Å, 2 W at 2.57 Å
S ×2 at 0.2660 0.0000 0.2525; neighbours 1 Mg at 2.32 Å, 2 W at 2.38 Å, 1 In at 2.64 Å
S ×4 at 0.4889 0.7772 0.2439; neighbours 1 Mg at 2.31 Å, 2 W at 2.36 Å, 1 In at 2.65 Å
S ×2 at 0.2282 0.5000 0.1838; neighbours 1 Mg at 2.53 Å, 3 W at 2.65–2.67 Å
Volume 269.1 Å³ per formula unit, formation energy −1156 kJ/mol